## Relaxed crystal structure (calculated, from a machine-learned potential, ±0.05 eV/atom)

AuTaN2
Space group Pbca (No. 61), 64 atoms in the conventional cell
Cell: a = 6.066 Å, b = 12.238 Å, c = 13.582 Å
Ta ×8 at 0.6827 0.5243 0.8145; neighbours 4 N at 1.94–1.96 Å
Ta ×8 at 0.7768 0.7807 0.9394; neighbours 4 N at 1.92–1.97 Å
Au ×8 at 0.2718 0.5187 0.9363; neighbours 2 N at 2.07 Å
Au ×8 at 0.1671 0.7338 0.8095; neighbours 2 N at 2.06 Å
N ×8 at 0.0996 0.7740 0.9541; neighbours 2 Ta at 1.92–1.97 Å, 1 Au at 2.07 Å
N ×8 at 0.7002 0.9355 0.9202; neighbours 2 Ta at 1.94–1.97 Å, 1 Au at 2.07 Å
N ×8 at 0.6934 0.6827 0.8342; neighbours 2 Ta at 1.93–1.96 Å, 1 Au at 2.06 Å
N ×8 at 0.6269 0.9838 0.7059; neighbours 2 Ta at 1.94–1.96 Å, 1 Au at 2.07 Å
Volume 63.0 Å³ per formula unit, formation energy -0.195 eV/atom